Mixtures of solids and their lowest-energy products at 0 K (computed)

BCl3 + HgCl2: no products of lower energy found
TiF4 + RhF3: no products of lower energy found
CsBr + Fe: no products of lower energy found

KBr + Nb: no products of lower energy found
GeI2 + AcI3: no products of lower energy found
3 IrTe2 + 4 Tm ⟶ 3 Ir + 2 Tm2Te3   −306 ± 11 kcal/mol

Co2S3 + 3 Ca -> 2 Co + 3 CaS   -12.19 ± 0.3 eV
TcS2 + Tl2S: no products of lower energy found
UCl6 + Pt -> PtCl2 + UCl4   -0.75 ± 0.16 eV
GeS2 + Tm2S3: no products of lower energy found
Er2O3 + W: no products of lower energy found
La2S3 + Zn: no products of lower energy found
CdCl2 + ErCl3: no products of lower energy found
2 SbF5 + 5 Eu -> 2 Sb + 5 EuF2   -34.54 ± 0.3 eV

PbF2 + HF: no products of lower energy found

SnBr2 + Ba -> Sn + BaBr2
Formation energies (kcal/mol): SnBr2 -58; Ba 0; Sn 0; BaBr2 -179.
ΔE = 1×(0) + 1×(-179) − 1×(-58) − 1×(0) = -121 ± 1.8 kcal/mol

HfI4 + CoI2: no products of lower energy found

PbO + PuO2: no products of lower energy found

RuBr3 + TlBr3: no products of lower energy found

CdS + In: no products of lower energy found